# Crystal structures (calculated, ±5 kJ/mol per atom)

### NaMg6Hf
Space group P4/mmm (No. 123), 8 atoms in the conventional cell
Cell: a = 6.436 Å, c = 4.474 Å
Na ×1 at 0.0000 0.0000 0.5000; neighbours 12 Mg at 3.22–3.27 Å
Hf ×1 at 0.5000 0.5000 0.5000; neighbours 12 Mg at 3.12–3.22 Å
Mg ×2 at 0.5000 0.0000 0.5000; neighbours 8 Mg at 3.19 Å, 2 Hf at 3.22 Å, 2 Na at 3.22 Å
Mg ×4 at 0.2615 0.2615 0.0000; neighbours 8 Mg at 3.07–3.37 Å, 2 Hf at 3.12 Å, 2 Na at 3.27 Å
Volume 185.3 Å³ per formula unit, formation energy 94 kJ/mol

### Na10Sc2Nb6Si11SO48
Space group P1 (No. 1), 234 atoms in the conventional cell
Cell: a = 8.912 Å, b = 15.413 Å, c = 22.048 Å, α = 89.87 °, β = 89.75 °, γ = 89.86 °
Na: neighbours 6 to 9 O at 2.26–3.04 Å
Sc: neighbours 6 O at 1.98–2.35 Å
Nb: neighbours 6 O at 1.84–2.29 Å
Si: neighbours 4 O at 1.57–1.69 Å
S: neighbours 4 O at 1.45–1.49 Å
O: neighbours 0 to 1 S at 1.45–1.49 Å, 0 to 1 Nb at 1.84–2.29 Å, 0 to 1 Si at 1.57–1.69 Å, 0 to 3 Na at 2.26–3.04 Å, 0 to 1 Sc at 1.98–2.35 Å
Volume 1009.6 Å³ per formula unit, formation energy -21616 kJ/mol

### SrWO3
Space group Pm-3m (No. 221), 5 atoms in the conventional cell
Cell: a = 3.970 Å
Sr ×1 at 0.0000 0.0000 0.0000; neighbours 12 O at 2.81 Å
W ×1 at 0.5000 0.5000 0.5000; neighbours 6 O at 1.99 Å
O ×3 at 0.5000 0.5000 0.0000; neighbours 2 W at 1.99 Å, 4 Sr at 2.81 Å
Volume 62.6 Å³ per formula unit, formation energy -1246 kJ/mol

### Mo6Co7
Space group R-3m (No. 166), 39 atoms in the conventional cell
Cell: a = 4.734 Å, c = 25.357 Å
Co ×18 at 0.4993 0.5007 0.4102; neighbours 5 Co at 2.36–2.38 Å, 7 Mo at 2.59–2.84 Å
Co ×3 at 0.3333 0.6667 0.6667; neighbours 6 Co at 2.38 Å, 6 Mo at 2.76 Å
Mo ×6 at 0.6667 0.3333 0.4994; neighbours 6 Co at 2.65–2.66 Å, 9 Mo at 2.73–3.01 Å
Mo ×6 at 0.0000 0.0000 0.3481; neighbours 4 Mo at 2.62–2.83 Å, 12 Co at 2.69–2.84 Å
Mo ×6 at 0.0000 0.0000 0.5487; neighbours 8 Mo at 2.47–3.01 Å, 6 Co at 2.59 Å
Volume 164.0 Å³ per formula unit, formation energy -19 kJ/mol

### YRh3B
Space group Pm-3m (No. 221), 5 atoms in the conventional cell
Cell: a = 4.156 Å
Y ×1 at 0.0000 0.0000 0.0000; neighbours 12 Rh at 2.94 Å, 6 Y at 4.16 Å
B ×1 at 0.5000 0.5000 0.5000; neighbours 6 Rh at 2.08 Å
Rh ×3 at 0.0000 0.5000 0.5000; neighbours 2 B at 2.08 Å, 8 Rh at 2.94 Å, 4 Y at 2.94 Å
Volume 71.8 Å³ per formula unit, formation energy -376 kJ/mol

### SrZn
Space group Pnma (No. 62), 8 atoms in the conventional cell
Cell: a = 8.702 Å, b = 4.535 Å, c = 6.407 Å
Sr ×4 at 0.6785 0.7500 0.8836; neighbours 7 Zn at 3.35–3.54 Å, 10 Sr at 4.12–4.68 Å
Zn ×4 at 0.5284 0.7500 0.3971; neighbours 2 Zn at 2.67 Å, 7 Sr at 3.35–3.54 Å
Volume 63.2 Å³ per formula unit, formation energy -32 kJ/mol

### Sr2Cu2SmNbO8
Space group I4/mcm (No. 140), 56 atoms in the conventional cell
Cell: a = 5.454 Å, c = 23.162 Å
Sr ×8 at 0.0000 0.5000 0.0994; neighbours 12 O at 2.70–3.36 Å
Sm ×4 at 0.5000 0.0000 0.2500; neighbours 8 O at 2.42–2.45 Å
Nb ×4 at 0.0000 0.0000 0.5000; neighbours 6 O at 1.94–2.00 Å
Cu ×8 at 0.5000 0.5000 0.1790; neighbours 5 O at 1.94–2.21 Å
O ×8 at 0.8166 0.6834 0.0000; neighbours 2 Nb at 2.00 Å, 4 Sr at 2.70–3.36 Å
O ×16 at 0.7476 0.7524 0.1861; neighbours 2 Cu at 1.94 Å, 2 Sm at 2.42–2.45 Å, 2 Sr at 2.77–2.80 Å
O ×8 at 0.0000 0.0000 0.0836; neighbours 1 Nb at 1.94 Å, 1 Cu at 2.21 Å, 4 Sr at 2.75 Å
Volume 172.2 Å³ per formula unit, formation energy -3580 kJ/mol

### Cs2ScInF6
Space group Fm-3m (No. 225), 40 atoms in the conventional cell
Cell: a = 9.271 Å
Cs ×8 at 0.7500 0.2500 0.2500; neighbours 12 F at 3.29 Å
Sc ×4 at 0.5000 0.5000 0.0000; neighbours 6 F at 2.01 Å
In ×4 at 0.0000 0.0000 0.5000; neighbours 6 F at 2.62 Å
F ×24 at 0.7171 0.0000 0.5000; neighbours 1 Sc at 2.01 Å, 1 In at 2.62 Å, 4 Cs at 3.29 Å
Volume 199.2 Å³ per formula unit, formation energy -3178 kJ/mol